Crystal structures (calculated, ±3 kJ/mol per atom)

Sr2AlGaSn2O7
Space group P1 (No. 1), 26 atoms in the conventional cell
Cell: a = 5.628 Å, b = 6.429 Å, c = 12.019 Å, α = 103.74 °, β = 103.50 °, γ = 90.77 °
Sr ×1 at 0.1576 0.0891 0.3611; neighbours 8 O at 2.42–3.23 Å
Sr ×1 at 0.8425 0.9036 0.6621; neighbours 8 O at 2.49–3.31 Å
Sr ×1 at 0.6493 0.6790 0.3158; neighbours 8 O at 2.43–3.01 Å
Sr ×1 at 0.3417 0.2939 0.6942; neighbours 8 O at 2.44–2.92 Å
Al ×1 at 0.5591 0.7490 0.0658; neighbours 2 O at 1.69–1.72 Å
Al ×1 at 0.9608 0.2129 0.9353; neighbours 2 O at 1.76 Å
Ga ×1 at 0.2796 0.6583 0.4850; neighbours 4 O at 1.84–1.93 Å
Ga ×1 at 0.7959 0.3563 0.5094; neighbours 4 O at 1.85–1.90 Å
Sn ×1 at 0.4304 0.8725 0.8643; neighbours 4 O at 2.07–2.09 Å
Sn ×1 at 0.0766 0.4744 0.1612; neighbours 5 O at 2.07–2.19 Å
Sn ×1 at 0.8970 0.5210 0.8149; neighbours 3 O at 1.98–2.12 Å
Sn ×1 at 0.5853 0.1386 0.2113; neighbours 3 O at 1.94–2.16 Å
O ×1 at 0.3621 0.6158 0.1163; neighbours 1 Al at 1.69 Å, 1 Sn at 2.07 Å, 1 Sr at 2.50 Å
O ×1 at 0.6184 0.5944 0.5005; neighbours 2 Ga at 1.85–1.93 Å, 2 Sr at 2.45–2.50 Å
O ×1 at 0.8552 0.7239 0.1369; neighbours 1 Al at 1.72 Å, 1 Sn at 2.08 Å, 2 Sr at 2.74–3.23 Å
O ×1 at 0.8088 0.2852 0.6519; neighbours 1 Ga at 1.86 Å, 1 Sn at 2.12 Å, 3 Sr at 2.49–2.92 Å
O ×1 at 0.1366 0.6673 0.7566; neighbours 2 Sn at 1.98–2.07 Å, 2 Sr at 2.52–2.70 Å
O ×1 at 0.6048 0.6669 0.7528; neighbours 2 Sn at 1.99–2.08 Å, 2 Sr at 2.59–2.66 Å
O ×1 at 0.1248 0.4196 0.5113; neighbours 2 Ga at 1.88 Å, 2 Sr at 2.48–2.57 Å
O ×1 at 0.6683 0.1049 0.8477; neighbours 1 Al at 1.76 Å, 1 Sn at 2.07 Å, 2 Sr at 2.70–2.79 Å
O ×1 at 0.1750 0.1050 0.8551; neighbours 1 Al at 1.76 Å, 1 Sn at 2.09 Å, 2 Sr at 2.65–2.83 Å
O ×1 at 0.2431 0.9286 0.5717; neighbours 1 Ga at 1.84 Å, 4 Sr at 2.44–3.31 Å
O ×1 at 0.1916 0.7058 0.3336; neighbours 1 Ga at 1.87 Å, 1 Sn at 2.19 Å, 3 Sr at 2.42–3.01 Å
O ×1 at 0.6925 0.0991 0.3891; neighbours 1 Ga at 1.90 Å, 1 Sn at 2.16 Å, 3 Sr at 2.62–2.95 Å
O ×1 at 0.3404 0.3239 0.2618; neighbours 2 Sn at 1.94–2.09 Å, 2 Sr at 2.48–2.71 Å
O ×1 at 0.8579 0.3573 0.2560; neighbours 2 Sn at 1.95–2.10 Å, 2 Sr at 2.43–2.74 Å
Volume 204.9 Å³ per formula unit, formation energy -2877 kJ/mol

Sr2AlGaV2O7
Space group Ima2 (No. 46), 52 atoms in the conventional cell
Cell: a = 22.702 Å, b = 5.450 Å, c = 5.348 Å
Sr ×8 at 0.3487 0.4825 0.0002; neighbours 9 O at 2.44–3.38 Å
Al ×4 at 0.5000 0.0000 0.4981; neighbours 4 O at 1.81 Å
V ×8 at 0.5446 0.4995 0.4962; neighbours 4 O at 2.00–2.02 Å, 1 V at 2.03 Å
Ga ×4 at 0.7500 0.4311 0.4637; neighbours 4 O at 1.83–1.89 Å
O ×8 at 0.4462 0.3247 0.8226; neighbours 1 Al at 1.81 Å, 2 V at 2.00 Å, 2 Sr at 2.56–3.27 Å
O ×4 at 0.2500 0.8813 0.6138; neighbours 2 Ga at 1.88 Å, 2 Sr at 2.44 Å
O ×8 at 0.6750 0.9588 0.0259; neighbours 1 Ga at 1.83 Å, 4 Sr at 2.47–3.10 Å
O ×8 at 0.5553 0.1728 0.6678; neighbours 1 Al at 1.81 Å, 2 V at 2.01 Å, 2 Sr at 2.57–3.38 Å
Volume 165.4 Å³ per formula unit, formation energy -3308 kJ/mol

Sr2AlGaW2O7
Space group Ima2 (No. 46), 52 atoms in the conventional cell
Cell: a = 22.603 Å, b = 5.883 Å, c = 5.286 Å
Sr ×8 at 0.8449 0.9646 0.0151; neighbours 7 O at 2.46–3.20 Å
Al ×4 at 0.5000 0.0000 0.9835; neighbours 4 O at 1.87–1.89 Å
Ga ×4 at 0.7500 0.4262 0.0461; neighbours 4 O at 1.83–1.89 Å
W ×8 at 0.5492 0.4986 0.9912; neighbours 4 O at 2.10–2.12 Å, 1 W at 2.22 Å
O ×8 at 0.9396 0.6774 0.3327; neighbours 1 Al at 1.89 Å, 2 W at 2.10 Å, 2 Sr at 2.49–3.20 Å
O ×4 at 0.7500 0.3621 0.3962; neighbours 2 Ga at 1.87–1.89 Å, 2 Sr at 2.46 Å
O ×8 at 0.6776 0.9443 0.4889; neighbours 1 Ga at 1.83 Å, 3 Sr at 2.46–2.83 Å
O ×8 at 0.5599 0.3315 0.6393; neighbours 1 Al at 1.87 Å, 2 W at 2.11 Å, 1 Sr at 2.55 Å
Volume 175.7 Å³ per formula unit, formation energy -2809 kJ/mol